Relaxed crystal structures (computed, ±0.7 kcal/mol per atom)

Co2La3TaO9
Space group P2_1/c (No. 14), 60 atoms in the conventional cell
Cell: a = 7.949 Å, b = 5.747 Å, c = 18.426 Å, β = 115.27 °
La ×4 at 0.3893 0.5534 0.6534; neighbours 9 O at 2.33–3.00 Å
La ×4 at 0.0798 0.5479 0.3388; neighbours 11 O at 2.33–3.39 Å
La ×4 at 0.7649 0.5608 0.9957; neighbours 9 O at 2.39–3.33 Å
Ta ×4 at 0.6650 0.5016 0.1675; neighbours 6 O at 1.97–1.99 Å
Co ×4 at 0.1688 0.0027 0.6703; neighbours 6 O at 2.04–2.15 Å
Co ×2 at 0.5000 0.0000 0.0000; neighbours 6 O at 1.99–2.17 Å
Co ×2 at 0.0000 0.5000 0.5000; neighbours 6 O at 2.07–2.10 Å
O ×4 at 0.1405 0.2939 0.6026; neighbours 2 Co at 2.04–2.10 Å, 3 La at 2.33–2.61 Å
O ×4 at 0.8088 0.3045 0.2629; neighbours 1 Ta at 1.99 Å, 1 Co at 2.12 Å, 3 La at 2.45–2.81 Å
O ×4 at 0.4798 0.3072 0.9279; neighbours 1 Ta at 1.97 Å, 1 Co at 2.17 Å, 3 La at 2.53–2.95 Å
O ×4 at 0.1110 0.7993 0.5700; neighbours 2 Co at 2.07–2.10 Å, 4 La at 2.39–3.36 Å
O ×4 at 0.7839 0.7859 0.2296; neighbours 1 Ta at 1.99 Å, 1 Co at 2.10 Å, 3 La at 2.49–2.98 Å
O ×4 at 0.4446 0.7832 0.8961; neighbours 1 Ta at 1.99 Å, 1 Co at 2.17 Å, 3 La at 2.45–2.80 Å
O ×4 at 0.1242 0.9744 0.3629; neighbours 1 Ta at 1.99 Å, 1 Co at 2.15 Å, 4 La at 2.42–3.39 Å
O ×4 at 0.7688 0.9728 0.0243; neighbours 2 Co at 1.99–2.07 Å, 3 La at 2.33–3.00 Å
O ×4 at 0.4615 0.9715 0.7012; neighbours 1 Ta at 1.97 Å, 1 Co at 2.15 Å, 3 La at 2.47–3.33 Å
Volume 190.3 Å³ per formula unit, formation energy -1047 kcal/mol

CoLa2TiO6
Space group Fm-3m (No. 225), 40 atoms in the conventional cell
Cell: a = 7.824 Å
La ×8 at 0.7500 0.7500 0.7500; neighbours 12 O at 2.77 Å
Ti ×4 at 0.5000 0.5000 0.0000; neighbours 6 O at 1.91 Å
Co ×4 at 0.0000 0.0000 0.5000; neighbours 6 O at 2.00 Å
O ×24 at 0.0000 0.7442 0.5000; neighbours 1 Ti at 1.91 Å, 1 Co at 2.00 Å, 4 La at 2.77 Å
Volume 119.8 Å³ per formula unit, formation energy -725 kcal/mol